# Relaxed crystal structures (computed, from a machine-learned potential, ±0.05 eV per atom)

NaLa2Ge2P3S3O24
Space group P1 (No. 1), 105 atoms in the conventional cell
Cell: a = 8.071 Å, b = 8.303 Å, c = 23.015 Å, α = 88.17 °, β = 87.79 °, γ = 61.23 °
Na: neighbours 5 to 7 O at 2.26–2.80 Å
La: neighbours 7 to 10 O at 2.25–3.35 Å
Ge: neighbours 5 to 6 O at 1.75–2.04 Å
P: neighbours 4 O at 1.49–1.59 Å
S: neighbours 4 O at 1.44–1.53 Å
O: neighbours 0 to 1 P at 1.49–1.59 Å, 0 to 1 Ge at 1.75–2.04 Å, 0 to 1 Na at 2.26–2.80 Å, 0 to 2 La at 2.25–3.35 Å, 0 to 1 S at 1.44–1.53 Å
Volume 450.3 Å³ per formula unit, formation energy -80.89 eV per formula unit

Ba5Ho8Mn4O21
Space group I4/m (No. 87), 76 atoms in the conventional cell
Cell: a = 13.796 Å, c = 5.718 Å
Ba ×8 at 0.8607 0.5352 0.0000; neighbours 10 O at 2.63–3.24 Å
Ba ×2 at 0.0000 0.0000 0.0000; neighbours 10 O at 2.86–2.91 Å
Ho ×8 at 0.6420 0.4114 0.0000; neighbours 7 O at 2.27–2.42 Å
Ho ×8 at 0.8308 0.2484 0.0000; neighbours 7 O at 2.25–2.48 Å
Mn ×8 at 0.2510 0.5402 0.5000; neighbours 5 O at 2.03–2.13 Å
O ×16 at 0.2425 0.6490 0.7510; neighbours 1 Mn at 2.08 Å, 3 Ho at 2.25–2.33 Å, 2 Ba at 3.20–3.24 Å
O ×16 at 0.0488 0.8228 0.7485; neighbours 1 Mn at 2.13 Å, 3 Ho at 2.27–2.42 Å, 2 Ba at 2.91 Å
O ×8 at 0.0392 0.6271 0.0000; neighbours 1 Mn at 2.03 Å, 1 Ho at 2.48 Å, 4 Ba at 2.63–2.86 Å
O ×2 at 0.0000 0.0000 0.5000; neighbours 4 Ho at 2.31 Å, 2 Ba at 2.86 Å
Volume 544.1 Å³ per formula unit, formation energy -124.79 eV per formula unit
Same arrangement of atoms: Ba5Zn4Yb8O21, Ba5Zn4Dy8O21, Ba5Zn4Gd8O21, Ba5Zn4Ho8O21

Sr3Eu
Space group P6_3/mmc (No. 194), 8 atoms in the conventional cell
Cell: a = 8.457 Å, c = 6.935 Å
Sr ×6 at 0.3358 0.1679 0.7500; neighbours 8 Sr at 4.20–4.26 Å, 4 Eu at 4.23 Å
Eu ×2 at 0.6667 0.3333 0.2500; neighbours 12 Sr at 4.23 Å
Volume 214.8 Å³ per formula unit, formation energy 0.07 eV per formula unit
Same arrangement of atoms: Sr3Ac, Pd3Cd, Li3Be, Pm3Nd